# Relaxed crystal structure (calculated, machine-learned potential, ±0.05 eV per atom)

### Sr3Sm
Space group P6_3/mmc (No. 194), 8 atoms in the conventional cell
Cell: a = 8.446 Å, c = 6.916 Å
Sr ×6 at 0.3366 0.1683 0.7500; neighbours 8 Sr at 4.18–4.26 Å, 4 Sm at 4.22 Å
Sm ×2 at 0.6667 0.3333 0.2500; neighbours 12 Sr at 4.22 Å
Volume 213.6 Å³ per formula unit, formation energy 0.31 eV per formula unit
Same arrangement of atoms: Yb3Zr, Na3Yb, Co3Ga, Cu3In